# Relaxed crystal structures (computed, from a machine-learned potential, ±5 kJ/mol per atom)

WCo3
Space group Pm-3m (No. 221), 4 atoms in the conventional cell
Cell: a = 3.585 Å
Co ×3 at 0.5000 0.5000 0.0000; neighbours 8 Co at 2.54 Å, 4 W at 2.54 Å
W ×1 at 0.0000 0.0000 0.0000; neighbours 12 Co at 2.54 Å, 6 W at 3.59 Å
Volume 46.1 Å³ per formula unit, formation energy -3 kJ/mol

YCo
Space group R-3m (No. 166), 12 atoms in the conventional cell
Cell: a = 3.892 Å, c = 20.424 Å
Y ×6 at 0.6667 0.3333 0.2436; neighbours 6 Co at 2.88–2.92 Å, 10 Y at 3.67–3.89 Å
Co ×6 at 0.0000 0.0000 0.3320; neighbours 3 Co at 2.25 Å, 6 Y at 2.88–2.92 Å
Volume 44.7 Å³ per formula unit, formation energy -28 kJ/mol

YCo
Space group Cmcm (No. 63), 8 atoms in the conventional cell
Cell: a = 4.078 Å, b = 10.303 Å, c = 3.881 Å
Y ×4 at 0.5000 0.3552 0.2500; neighbours 7 Co at 2.91–3.07 Å, 10 Y at 3.55–4.08 Å
Co ×4 at 0.5000 0.0573 0.2500; neighbours 2 Co at 2.27 Å, 7 Y at 2.91–3.07 Å
Volume 40.8 Å³ per formula unit, formation energy -37 kJ/mol

Y2Co17
Space group P6_3/mmc (No. 194), 38 atoms in the conventional cell
Cell: a = 8.283 Å, c = 8.071 Å
Y ×2 at 0.3333 0.6667 0.7500; neighbours 20 Co at 2.88–3.13 Å
Y ×2 at 0.0000 0.0000 0.2500; neighbours 18 Co at 2.94–3.23 Å, 2 Y at 4.04 Å
Co ×12 at 0.6245 0.9535 0.2500; neighbours 10 Co at 2.34–2.66 Å, 2 Y at 2.94–2.99 Å
Co ×6 at 0.5000 0.0000 0.0000; neighbours 10 Co at 2.38–2.54 Å, 2 Y at 3.13 Å
Co ×4 at 0.6667 0.3333 0.6069; neighbours 13 Co at 2.31–2.66 Å, 1 Y at 2.88 Å
Co ×12 at 0.1663 0.3326 0.5199; neighbours 9 Co at 2.40–2.61 Å, 3 Y at 3.02–3.23 Å
Volume 239.8 Å³ per formula unit, formation energy -183 kJ/mol